Crystal structures of K3Os (calculated, from a machine-learned potential, ±0.6 kcal/mol)

1) I4/mmm, 146.5 Å³ per formula unit, relative energy 0.0 kcal/mol
   K: 4 Os at 3.62 Å, 10 K at 3.62–4.22 Å
   K: 8 K at 3.62 Å, 6 Os at 4.11–4.22 Å
   Os: 14 K at 3.62–4.22 Å
2) Fm-3m, 146.9 Å³ per formula unit, relative energy 0.0 kcal/mol
   K: 4 Os at 3.63 Å, 10 K at 3.63–4.19 Å
   K: 8 K at 3.63 Å, 6 Os at 4.19 Å
   Os: 14 K at 3.63–4.19 Å


LaOs4M12 in Im-3 (No. 204): M = P, As and Sb (±1.2 kcal/mol per atom)

| compound | a (Å) | volume per formula unit (Å³) | shortest distance from M (Å) | formation energy (kcal/mol) |
| --- | --- | --- | --- | --- |
| LaOs4P12 | 8.074 | 263.1 | 2.29 | -259 |
| LaOs4As12 | 8.524 | 309.7 | 2.45 | -170 |
| LaOs4Sb12 | 9.286 | 400.4 | 2.62 | -106 |


Relaxed crystal structures (±0.05 eV/atom)

La3OsO7
Space group Cmcm (No. 63), 44 atoms in the conventional cell
Cell: a = 11.158 Å, b = 7.460 Å, c = 7.619 Å
La ×4 at 0.5000 0.0000 0.0000; neighbours 8 O at 2.41–2.76 Å
La ×8 at 0.2223 0.1880 0.7500; neighbours 9 O at 2.32–3.38 Å
Os ×4 at 0.0000 0.0000 0.0000; neighbours 6 O at 1.97–1.99 Å
O ×8 at 0.6303 0.9693 0.7500; neighbours 4 La at 2.32–2.41 Å
O ×16 at 0.6239 0.6828 0.0404; neighbours 1 Os at 1.97 Å, 4 La at 2.47–3.38 Å
O ×4 at 0.5000 0.4212 0.2500; neighbours 2 Os at 1.99 Å, 2 La at 2.61 Å
Volume 158.5 Å³ per formula unit, formation energy -2.964 eV/atom

Sm10Pd21
Space group C2/m (No. 12), 124 atoms in the conventional cell
Cell: a = 24.730 Å, b = 5.748 Å, c = 16.455 Å, β = 90.80 °
Sm ×4 at 0.0344 0.5000 0.2808; neighbours 10 Pd at 2.75–3.06 Å, 9 Sm at 4.01–4.80 Å
Sm ×4 at 0.3152 0.0000 0.1972; neighbours 11 Pd at 2.84–3.14 Å, 9 Sm at 3.97–4.74 Å
Sm ×4 at 0.4290 0.0000 0.0197; neighbours 10 Pd at 2.82–3.15 Å, 7 Sm at 3.58–4.09 Å
Sm ×4 at 0.2235 0.5000 0.0784; neighbours 11 Pd at 2.83–3.12 Å, 9 Sm at 3.96–4.62 Å
Sm ×4 at 0.2374 0.0000 0.6478; neighbours 11 Pd at 2.85–3.11 Å, 10 Sm at 3.96–4.91 Å
Sm ×4 at 0.1446 0.0000 0.3550; neighbours 11 Pd at 2.79–3.79 Å, 9 Sm at 3.75–4.72 Å
Sm ×4 at 0.1486 0.5000 0.5188; neighbours 11 Pd at 2.87–3.02 Å, 9 Sm at 3.94–4.80 Å
Sm ×4 at 0.3809 0.5000 0.8704; neighbours 11 Pd at 2.83–3.41 Å, 8 Sm at 3.75–4.89 Å
Sm ×4 at 0.0416 0.0000 0.5944; neighbours 10 Pd at 2.87–2.97 Å, 9 Sm at 3.68–4.91 Å
Sm ×4 at 0.4256 0.5000 0.1867; neighbours 11 Pd at 2.82–3.47 Å, 9 Sm at 3.68–4.90 Å
Pd ×8 at 0.3349 0.2660 0.0466; neighbours 6 Pd at 2.69–3.06 Å, 6 Sm at 2.82–3.47 Å
Pd ×4 at 0.1510 0.0000 0.5245; neighbours 5 Sm at 2.79–2.95 Å, 6 Pd at 2.87–3.07 Å
Pd ×4 at 0.3838 0.0000 0.8398; neighbours 5 Pd at 2.82–2.95 Å, 5 Sm at 2.85–3.15 Å
Pd ×4 at 0.0378 0.0000 0.2717; neighbours 6 Sm at 2.88–3.10 Å, 4 Pd at 2.97–3.16 Å
Pd ×8 at 0.0567 0.7448 0.4401; neighbours 8 Pd at 2.81–3.45 Å, 5 Sm at 2.89–3.02 Å
Pd ×4 at 0.1416 0.5000 0.3358; neighbours 5 Sm at 2.79–3.01 Å, 5 Pd at 2.80–3.07 Å
Pd ×4 at 0.2380 0.5000 0.6455; neighbours 6 Pd at 2.81–3.13 Å, 5 Sm at 2.87–3.02 Å
Pd ×8 at 0.1279 0.7499 0.6756; neighbours 7 Pd at 2.81–3.13 Å, 5 Sm at 2.89–3.11 Å
Pd ×4 at 0.0580 0.0000 0.9831; neighbours 4 Sm at 2.83–2.89 Å, 7 Pd at 2.86–3.02 Å
Pd ×4 at 0.3117 0.5000 0.1969; neighbours 5 Sm at 2.82–2.91 Å, 6 Pd at 2.88–3.09 Å
Pd ×4 at 0.2692 0.5000 0.9218; neighbours 5 Sm at 2.83–2.90 Å, 6 Pd at 2.90–3.05 Å
Pd ×8 at 0.0163 0.7454 0.1179; neighbours 7 Pd at 2.82–2.97 Å, 5 Sm at 2.92–3.06 Å
Pd ×8 at 0.2039 0.7546 0.2263; neighbours 7 Pd at 2.80–3.09 Å, 5 Sm at 2.89–3.14 Å
Pd ×4 at 0.0671 0.5000 0.7893; neighbours 5 Sm at 2.75–3.14 Å, 5 Pd at 2.81–3.29 Å
Pd ×4 at 0.0439 0.5000 0.5921; neighbours 7 Pd at 2.86–3.29 Å, 4 Sm at 2.87 Å
Pd ×4 at 0.2500 0.2500 0.5000; neighbours 6 Pd at 2.81–2.87 Å, 6 Sm at 2.85–3.79 Å
Volume 584.7 Å³ per formula unit, formation energy -0.888 eV/atom

K2SrP2O7
Space group P2_1/c (No. 14), 48 atoms in the conventional cell
Cell: a = 9.033 Å, b = 5.669 Å, c = 14.653 Å, β = 104.76 °
K ×4 at 0.9670 0.2394 0.6609; neighbours 9 O at 2.71–3.42 Å
K ×4 at 0.4623 0.7677 0.8850; neighbours 11 O at 2.75–3.37 Å
Sr ×4 at 0.2384 0.7752 0.6331; neighbours 6 O at 2.45–2.53 Å
P ×4 at 0.1966 0.3051 0.4681; neighbours 4 O at 1.51–1.63 Å
P ×4 at 0.3155 0.2289 0.3043; neighbours 4 O at 1.51–1.64 Å
O ×4 at 0.2280 0.0151 0.2573; neighbours 1 P at 1.51 Å, 1 Sr at 2.47 Å, 3 K at 2.77–2.92 Å
O ×4 at 0.7581 0.0631 0.0145; neighbours 1 P at 1.52 Å, 1 Sr at 2.48 Å, 3 K at 2.71–3.31 Å
O ×4 at 0.4830 0.2265 0.3052; neighbours 1 P at 1.51 Å, 1 Sr at 2.45 Å, 3 K at 2.95–3.12 Å
O ×4 at 0.2360 0.4606 0.2721; neighbours 1 P at 1.51 Å, 1 Sr at 2.53 Å, 3 K at 2.75–2.85 Å
O ×4 at 0.7750 0.6676 0.9406; neighbours 1 P at 1.51 Å, 1 Sr at 2.46 Å, 2 K at 2.79–3.10 Å
O ×4 at 0.9593 0.7324 0.5984; neighbours 1 P at 1.51 Å, 1 Sr at 2.45 Å, 3 K at 2.94–3.42 Å
O ×4 at 0.3221 0.1970 0.4166; neighbours 2 P at 1.63 Å, 3 K at 3.01–3.37 Å
Volume 181.4 Å³ per formula unit, formation energy -2.844 eV/atom


Crystal structures of LiOsO3 (±7 meV/atom)

a) R3c, 48.3 Å³ per formula unit, energy above the lowest 0 meV/atom; a = 5.033 Å, c = 13.204 Å
   Li (0.667, 0.333, 0.051): 6 O at 1.91–2.36 Å
   Os (0.333, 0.667, 0.166): 6 O at 1.93 Å
   O (0.034, 0.704, 0.085): 2 Li at 1.91–2.36 Å, 2 Os at 1.93 Å
b) R-3c, 48.6 Å³ per formula unit, energy above the lowest 5 meV/atom; a = 5.082 Å, c = 13.044 Å
   Li (0.000, 0.000, 0.750): 3 O at 1.89 Å
   Os (0.667, 0.333, 0.833): 6 O at 1.94 Å
   O (0.373, 0.000, 0.750): 1 Li at 1.89 Å, 2 Os at 1.94 Å


Crystal structures of Li5OsO6 (±8 kJ/mol)

A) P3_112, 100.9 Å³ per formula unit, relative energy 2.6 kJ/mol; a = 4.998 Å, c = 13.999 Å
   Li: 6 O at 2.02–2.20 Å
   Os: 6 O at 1.86–1.90 Å
   O: 1 Os at 1.86–1.90 Å, 5 Li at 2.02–2.20 Å
B) C2/m, 101.3 Å³ per formula unit, relative energy 0.0 kJ/mol; a = 4.978 Å, b = 8.726 Å, c = 4.939 Å, β = 109.2 °
   Li: 6 O at 2.02–2.21 Å
   Os: 6 O at 1.83–1.91 Å
   O: 1 Os at 1.83–1.91 Å, 5 Li at 2.02–2.21 Å


Crystal structures of Mg3Os (±3 kJ/mol)

1) P6_3/mmc, 69.1 Å³ per formula unit, energy above the lowest 5.8 kJ/mol
   Mg: 8 Mg at 2.77–3.08 Å, 4 Os at 2.83–2.93 Å
   Os: 12 Mg at 2.83–2.93 Å

2) I4/mmm, 67.8 Å³ per formula unit, energy above the lowest 0.0 kJ/mol
   Mg: 4 Os at 2.84 Å, 8 Mg at 2.91 Å
   Mg: 8 Mg at 2.84–2.91 Å, 4 Os at 2.91 Å
   Os: 12 Mg at 2.84–2.91 Å


Crystal structures of Ti2MoOs (±7 meV/atom)

A) Imm2, 60.8 Å³ per formula unit, relative energy 0 meV/atom
   Ti: 4 Os at 2.65 Å, 4 Mo at 2.76–3.13 Å, 6 Ti at 2.85–3.10 Å
   Ti: 4 Mo at 2.66 Å, 4 Os at 2.73–3.16 Å, 6 Ti at 2.85–3.10 Å
   Mo: 8 Ti at 2.66–3.13 Å, 4 Os at 2.67–3.21 Å, 2 Mo at 3.10 Å
   Os: 8 Ti at 2.65–3.16 Å, 4 Mo at 2.67–3.21 Å, 2 Os at 3.10 Å
B) Fm-3m, 60.1 Å³ per formula unit, relative energy 12 meV/atom
   Ti: 4 Os at 2.69 Å, 4 Mo at 2.69 Å, 6 Ti at 3.11 Å
   Mo: 8 Ti at 2.69 Å, 6 Os at 3.11 Å
   Os: 8 Ti at 2.69 Å, 6 Mo at 3.11 Å


Crystal structures of Nb2MoOs (±0.6 kcal/mol)

A) Fm-3m, 64.4 Å³ per formula unit, energy above the lowest 0.0 kcal/mol; a = 6.362 Å
   Nb (0.750, 0.750, 0.250): 4 Os at 2.75 Å, 4 Mo at 2.75 Å, 6 Nb at 3.18 Å
   Mo (0.000, 0.500, 0.000): 8 Nb at 2.75 Å, 6 Os at 3.18 Å
   Os (0.000, 0.500, 0.500): 8 Nb at 2.75 Å, 6 Mo at 3.18 Å

B) P4/mmm, 64.5 Å³ per formula unit, energy above the lowest 1.7 kcal/mol; a = 4.504 Å, c = 3.178 Å
   Nb (0.500, 0.000, 0.000): 4 Mo at 2.76 Å, 4 Os at 2.76 Å, 6 Nb at 3.18 Å
   Mo (0.500, 0.500, 0.500): 8 Nb at 2.76 Å, 2 Mo at 3.18 Å, 4 Os at 3.18 Å
   Os (0.000, 0.000, 0.500): 8 Nb at 2.76 Å, 2 Os at 3.18 Å, 4 Mo at 3.18 Å